# Crystal structure (computed, machine-learned potential, ±0.03 eV/atom)

Ce8Nd2O19
Space group P-4m2 (No. 115), 29 atoms in the conventional cell
Cell: a = 3.823 Å, c = 27.182 Å
Ce ×2 at 0.0000 0.5000 0.6537; neighbours 8 O at 2.28–2.42 Å
Ce ×2 at 0.0000 0.5000 0.8516; neighbours 8 O at 2.32–2.36 Å
Ce ×2 at 0.5000 0.0000 0.7527; neighbours 8 O at 2.30–2.38 Å
Ce ×2 at 0.5000 0.0000 0.9505; neighbours 8 O at 2.33–2.35 Å
Nd ×2 at 0.0000 0.5000 0.4425; neighbours 6 O at 2.22–2.47 Å
O ×2 at 0.5000 0.5000 0.8033; neighbours 4 Ce at 2.32–2.36 Å
O ×2 at 0.0000 0.0000 0.9005; neighbours 4 Ce at 2.33–2.35 Å
O ×1 at 0.5000 0.5000 0.0000; neighbours 4 Ce at 2.34 Å
O ×2 at 0.0000 0.0000 0.1993; neighbours 4 Ce at 2.31–2.36 Å
O ×2 at 0.0000 0.0000 0.2995; neighbours 4 Ce at 2.30–2.38 Å
O ×2 at 0.5000 0.5000 0.3921; neighbours 2 Ce at 2.28 Å, 2 Nd at 2.35 Å
O ×2 at 0.5000 0.5000 0.2946; neighbours 4 Ce at 2.30–2.37 Å
O ×2 at 0.0000 0.0000 0.4012; neighbours 2 Nd at 2.22 Å, 2 Ce at 2.42 Å
O ×1 at 0.5000 0.5000 0.5000; neighbours 4 Nd at 2.47 Å
O ×2 at 0.5000 0.5000 0.9016; neighbours 4 Ce at 2.33–2.34 Å
O ×1 at 0.0000 0.0000 0.0000; neighbours 4 Ce at 2.34 Å
Volume 397.3 Å³ per formula unit, formation energy -3.775 eV/atom
Same arrangement of atoms: Dy2Zr8O19, Nd2Th8O19, Tb2Zr8O19